Relaxed crystal structures (computed, ±3 kJ/mol per atom)

### Zn7Ta5O18
Space group C2 (No. 5), 120 atoms in the conventional cell
Cell: a = 15.021 Å, b = 9.008 Å, c = 10.345 Å, β = 93.28 °
Ta ×4 at 0.8599 0.8743 0.4518; neighbours 6 O at 1.90–2.80 Å
Ta ×4 at 0.1468 0.1453 0.0196; neighbours 6 O at 1.86–2.24 Å
Ta ×4 at 0.6598 0.0040 0.5552; neighbours 6 O at 1.89–2.09 Å
Ta ×4 at 0.3353 0.0013 0.9423; neighbours 6 O at 1.88–2.12 Å
Ta ×4 at 0.0150 0.9927 0.7319; neighbours 6 O at 1.97–2.25 Å
Zn ×4 at 0.6590 0.7641 0.3040; neighbours 4 O at 1.93–2.24 Å
Zn ×4 at 0.3344 0.1978 0.1915; neighbours 4 O at 1.94–2.03 Å
Zn ×4 at 0.1791 0.1520 0.6826; neighbours 4 O at 2.01–2.13 Å
Zn ×4 at 0.8100 0.8484 0.8095; neighbours 4 O at 1.93–2.12 Å
Zn ×2 at 0.5000 0.7420 0.5000; neighbours 4 O at 1.97 Å
Zn ×2 at 0.5000 0.2806 0.0000; neighbours 4 O at 2.00–2.02 Å
Zn ×4 at 0.4677 0.1522 0.7021; neighbours 5 O at 1.93–2.12 Å
Zn ×4 at 0.5237 0.8633 0.7970; neighbours 4 O at 1.93–1.99 Å
O ×4 at 0.3975 0.1745 0.5410; neighbours 1 Zn at 1.93 Å, 2 Ta at 2.00–2.09 Å
O ×4 at 0.6023 0.8352 0.9497; neighbours 1 Zn at 1.93 Å, 2 Ta at 1.96–2.06 Å
O ×4 at 0.5473 0.7045 0.6784; neighbours 3 Zn at 1.93–2.03 Å, 1 Ta at 2.05 Å
O ×4 at 0.4380 0.3279 0.8288; neighbours 3 Zn at 1.93–2.12 Å, 1 Ta at 2.16 Å
O ×4 at 0.7579 0.0016 0.4227; neighbours 2 Ta at 1.92–2.07 Å, 1 Zn at 2.01 Å
O ×4 at 0.2413 0.0086 0.0868; neighbours 2 Ta at 1.98–2.12 Å, 1 Zn at 1.98 Å
O ×4 at 0.7387 0.8526 0.6462; neighbours 2 Zn at 1.95–2.06 Å, 2 Ta at 2.01–2.80 Å
O ×4 at 0.2481 0.1496 0.8687; neighbours 2 Ta at 1.99–2.24 Å, 2 Zn at 2.12 Å
O ×4 at 0.6027 0.8578 0.4456; neighbours 1 Ta at 1.91 Å, 2 Zn at 1.93–1.97 Å
O ×4 at 0.4022 0.1400 0.0461; neighbours 1 Ta at 1.90 Å, 2 Zn at 1.94–2.02 Å
O ×4 at 0.4308 0.2969 0.3058; neighbours 2 Ta at 1.99–2.02 Å, 2 Zn at 2.01 Å
O ×4 at 0.5845 0.6407 0.1766; neighbours 2 Ta at 1.92–2.25 Å, 1 Zn at 2.01 Å
O ×4 at 0.9259 0.9788 0.5848; neighbours 2 Ta at 1.90–1.97 Å
O ×4 at 0.0824 0.0197 0.9068; neighbours 2 Ta at 1.86–2.04 Å
O ×4 at 0.4211 0.0116 0.3122; neighbours 1 Ta at 1.89 Å, 2 Zn at 1.96–2.11 Å
O ×4 at 0.5856 0.9874 0.1920; neighbours 1 Ta at 1.88 Å, 2 Zn at 1.99–2.04 Å
O ×4 at 0.2754 0.1904 0.3634; neighbours 2 Zn at 1.94–2.03 Å, 2 Ta at 2.09–2.25 Å
O ×4 at 0.7265 0.8133 0.1214; neighbours 2 Ta at 2.02–2.17 Å, 2 Zn at 2.02–2.24 Å
Volume 349.4 Å³ per formula unit, formation energy -6848 kJ/mol

---

### Zn4Ta2O9
Space group P2_1/c (No. 14), 60 atoms in the conventional cell
Cell: a = 9.309 Å, b = 5.192 Å, c = 15.819 Å, β = 124.09 °
Ta ×4 at 0.0013 0.0001 0.3408; neighbours 6 O at 1.88–2.13 Å
Ta ×4 at 0.5072 0.9963 0.8404; neighbours 6 O at 1.90–2.09 Å
Zn ×2 at 0.5000 0.5000 0.0000; neighbours 6 O at 2.06–2.18 Å
Zn ×2 at 0.0000 0.5000 0.5000; neighbours 6 O at 2.02–2.14 Å
Zn ×4 at 0.2458 0.4961 0.7369; neighbours 4 O at 2.04–2.12 Å
Zn ×4 at 0.7562 0.9968 0.0961; neighbours 4 O at 1.99–2.14 Å
Zn ×4 at 0.2634 0.0098 0.5752; neighbours 4 O at 1.98–2.10 Å
O ×4 at 0.7473 0.8795 0.2228; neighbours 2 Zn at 2.04–2.14 Å, 2 Ta at 2.09–2.13 Å
O ×4 at 0.9131 0.1555 0.4104; neighbours 1 Ta at 1.88 Å, 2 Zn at 1.98–2.14 Å
O ×4 at 0.4311 0.6814 0.8668; neighbours 1 Ta at 1.92 Å, 2 Zn at 2.04–2.06 Å
O ×4 at 0.5780 0.1642 0.9649; neighbours 1 Ta at 1.90 Å, 2 Zn at 1.99–2.08 Å
O ×4 at 0.0541 0.6730 0.4064; neighbours 1 Ta at 1.91 Å, 2 Zn at 2.01 Å
O ×4 at 0.2596 0.3813 0.6133; neighbours 1 Ta at 1.96 Å, 3 Zn at 2.03–2.14 Å
O ×4 at 0.7642 0.6257 0.0602; neighbours 1 Ta at 1.95 Å, 3 Zn at 2.02–2.18 Å
O ×4 at 0.9381 0.3225 0.2524; neighbours 1 Zn at 2.04 Å, 2 Ta at 2.05–2.07 Å
O ×4 at 0.4456 0.8315 0.7062; neighbours 1 Zn at 2.02 Å, 2 Ta at 2.03–2.05 Å
Volume 158.3 Å³ per formula unit, formation energy -3411 kJ/mol

---

### Zn4Ta2O9
Space group Pbcn (No. 60), 60 atoms in the conventional cell
Cell: a = 8.927 Å, b = 5.156 Å, c = 14.272 Å
Ta ×8 at 0.5169 0.4993 0.1421; neighbours 6 O at 1.84–2.23 Å
Zn ×8 at 0.8354 0.4980 0.2996; neighbours 6 O at 1.97–2.34 Å
Zn ×8 at 0.1633 0.5047 0.4976; neighbours 6 O at 2.00–2.29 Å
O ×8 at 0.6431 0.6436 0.7500; neighbours 2 Zn at 1.99 Å, 2 Ta at 2.05–2.23 Å
O ×8 at 0.6661 0.6591 0.0742; neighbours 1 Ta at 1.84 Å, 2 Zn at 2.00–2.05 Å
O ×8 at 0.0070 0.6702 0.0857; neighbours 1 Ta at 1.89 Å, 3 Zn at 2.08–2.33 Å
O ×8 at 0.6617 0.6749 0.4046; neighbours 1 Ta at 1.95 Å, 4 Zn at 2.16–2.34 Å
O ×4 at 0.0000 0.7176 0.7500; neighbours 2 Zn at 1.97 Å, 2 Ta at 2.13 Å
Volume 164.2 Å³ per formula unit, formation energy -3470 kJ/mol

---

### TbO3
Space group P-1 (No. 2), 8 atoms in the conventional cell
Cell: a = 3.382 Å, b = 5.705 Å, c = 5.933 Å, α = 67.20 °, β = 80.56 °, γ = 82.07 °
Tb ×2 at 0.7440 0.7230 0.6654; neighbours 9 O at 2.10–2.62 Å
O ×2 at 0.6340 0.3872 0.5679; neighbours 1 O at 1.50 Å, 3 Tb at 2.30–2.47 Å
O ×2 at 0.8430 0.5591 0.0712; neighbours 1 O at 1.50 Å, 3 Tb at 2.27–2.62 Å
O ×2 at 0.7981 0.0500 0.3201; neighbours 3 Tb at 2.10–2.18 Å
Volume 51.9 Å³ per formula unit, formation energy -855 kJ/mol

---

Relaxed crystal structure (±0.7 kcal/mol per atom)

Tb5O9
Space group I-4 (No. 82), 28 atoms in the conventional cell
Cell: a = 8.302 Å, c = 5.342 Å
Tb ×8; neighbours 7 O at 2.19–2.33 Å
Tb ×2; neighbours 8 O at 2.20–2.53 Å
O ×2; neighbours 4 Tb at 2.33 Å
O ×8; neighbours 4 Tb at 2.19–2.29 Å
O ×8; neighbours 4 Tb at 2.19–2.53 Å
Volume 184.1 Å³ per formula unit, formation energy -1149 kcal/mol